## Relaxed crystal structure (calculated, ±0.03 eV per atom)

PrTm3S6
Space group P2_1/m (No. 11), 20 atoms in the conventional cell
Cell: a = 10.890 Å, b = 3.935 Å, c = 11.182 Å, β = 108.59 °
Pr ×2 at 0.5500 0.7500 0.6949; neighbours 8 S at 2.88–3.01 Å
Tm ×2 at 0.1812 0.7500 0.5030; neighbours 7 S at 2.67–2.87 Å
Tm ×2 at 0.9412 0.7500 0.8322; neighbours 6 S at 2.63–2.73 Å
Tm ×2 at 0.6616 0.7500 0.0864; neighbours 6 S at 2.62–2.75 Å
S ×2 at 0.9782 0.7500 0.6113; neighbours 4 Tm at 2.63–2.84 Å
S ×2 at 0.3040 0.7500 0.7519; neighbours 3 Tm at 2.62–2.68 Å, 1 Pr at 2.94 Å
S ×2 at 0.8947 0.7500 0.0582; neighbours 4 Tm at 2.66–2.73 Å
S ×2 at 0.4175 0.7500 0.0932; neighbours 3 Tm at 2.68–2.75 Å, 2 Pr at 3.01 Å
S ×2 at 0.2342 0.7500 0.2726; neighbours 3 Tm at 2.73–2.81 Å, 2 Pr at 3.00 Å
S ×2 at 0.6190 0.7500 0.4634; neighbours 2 Tm at 2.87 Å, 3 Pr at 2.88–2.92 Å
Volume 227.1 Å³ per formula unit, formation energy −24.04 eV per formula unit